Relaxed crystal structures (computed, ±0.04 eV per atom)

### Na6Sn2C4SO16
Space group Fd-3 (No. 203), 232 atoms in the conventional cell, origin choice 2
Cell: a = 14.324 Å
Na ×48 at 0.1685 0.3750 0.3750
Sn ×16 at 0.2500 0.7500 0.5000
C ×32 at 0.9792 0.9792 0.7708
S ×8 at 0.3750 0.3750 0.3750
O ×96 at 0.1663 0.7280 0.7935
O ×32 at 0.4345 0.3155 0.3155
Volume 367.4 Å³ per formula unit, formation energy -51.99 eV per formula unit
Same arrangement of atoms: Li6Fe2C4SO16

---

### LiAg2F6
Space group P321 (No. 150), 27 atoms in the conventional cell
Cell: a = 9.260 Å, c = 4.553 Å
Li ×2 at 0.6667 0.3333 0.4510
Li ×1 at 0.0000 0.0000 0.0000
Ag ×3 at 0.2935 0.0000 0.5000
Ag ×3 at 0.6284 0.0000 0.0000
F ×6 at 0.2058 0.1063 0.7497
F ×6 at 0.4647 0.2736 0.2701
F ×6 at 0.6186 0.5068 0.7295
Volume 112.7 Å³ per formula unit, formation energy -13.38 eV per formula unit

---

### Na3CaYP2SO12
Space group Cc (No. 9), 80 atoms in the conventional cell
Cell: a = 15.871 Å, b = 9.235 Å, c = 9.297 Å, β = 125.55 °
Na ×4 at 0.6666 0.5670 0.7317
Na ×4 at 0.8152 0.0661 0.7334
Na ×4 at 0.7307 0.7652 0.4936
Ca ×4 at 0.0966 0.2611 0.0500
Y ×4 at 0.9057 0.7443 0.9569
P ×4 at 0.0056 0.9491 0.7711
P ×4 at 0.6639 0.9078 0.7774
S ×4 at 0.3385 0.9141 0.7121
O ×4 at 0.5699 0.5289 0.9471
O ×4 at 0.4444 0.8647 0.8376
O ×4 at 0.6839 0.8704 0.9535
O ×4 at 0.4470 0.4374 0.1198
O ×4 at 0.5549 0.1429 0.1241
O ×4 at 0.3103 0.1078 0.0315
O ×4 at 0.0773 0.1431 0.2498
O ×4 at 0.6802 0.9304 0.2689
O ×4 at 0.2697 0.1662 0.2408
O ×4 at 0.9209 0.8584 0.7624
O ×4 at 0.3275 0.0704 0.7328
O ×4 at 0.7411 0.8245 0.7553
Volume 277.2 Å³ per formula unit, formation energy -54.92 eV per formula unit

---

### CsUO3F3
Space group P2_1/c (No. 14), 32 atoms in the conventional cell
Cell: a = 6.474 Å, b = 11.074 Å, c = 8.893 Å, β = 93.70 °
Cs ×4 at 0.4331 0.2079 0.5064
U ×4 at 0.8960 0.0379 0.7963
O ×4 at 0.1147 0.1329 0.7673
O ×4 at 0.6898 0.9339 0.8242
O ×4 at 0.0388 0.8561 0.6317
F ×4 at 0.8968 0.0894 0.0498
F ×4 at 0.6872 0.1907 0.7852
F ×4 at 0.7938 0.0259 0.5567
Volume 159.1 Å³ per formula unit, formation energy -20.87 eV per formula unit


Relaxed crystal structures (±0.05 eV per atom)

### TbO2
Space group Fm-3m (No. 225), 12 atoms in the conventional cell
Cell: a = 5.219 Å
Tb ×4 at 0.0000 0.0000 0.5000; neighbours 8 O at 2.26 Å
O ×8 at 0.7500 0.2500 0.7500; neighbours 4 Tb at 2.26 Å
Volume 35.5 Å³ per formula unit, formation energy -10.03 eV per formula unit

### Ni20Ga3B6
Space group Fm-3m (No. 225), 116 atoms in the conventional cell
Cell: a = 10.449 Å
Ga ×4 at 0.0000 0.5000 0.0000; neighbours 12 Ni at 2.50 Å
Ga ×8 at 0.7500 0.7500 0.7500; neighbours 16 Ni at 2.39–2.87 Å
Ni ×48 at 0.0000 0.6690 0.1690; neighbours 2 B at 2.09 Å, 9 Ni at 2.39–2.60 Å, 3 Ga at 2.50–2.87 Å
Ni ×32 at 0.8823 0.8823 0.8823; neighbours 3 B at 2.07 Å, 1 Ga at 2.39 Å, 9 Ni at 2.46–2.60 Å
B ×24 at 0.0000 0.0000 0.2243; neighbours 8 Ni at 2.07–2.09 Å
Volume 285.2 Å³ per formula unit, formation energy -9.68 eV per formula unit

### TiTa2N3
Space group P-62m (No. 189), 6 atoms in the conventional cell
Cell: a = 5.144 Å, c = 2.896 Å
Ta ×2 at 0.6667 0.3333 0.0000; neighbours 6 N at 2.15 Å, 2 Ta at 2.90 Å
Ti ×1 at 0.0000 0.0000 0.5000; neighbours 3 N at 1.99 Å, 2 Ti at 2.90 Å
N ×3 at 0.6129 0.6129 0.5000; neighbours 1 Ti at 1.99 Å, 4 Ta at 2.15 Å
Volume 66.4 Å³ per formula unit, formation energy -7.89 eV per formula unit

### KSe3
Space group P1 (No. 1), 8 atoms in the conventional cell
Cell: a = 6.458 Å, b = 6.547 Å, c = 6.575 Å, α = 91.60 °, β = 112.22 °, γ = 94.50 °
K ×1 at 0.2054 0.7660 0.8803; neighbours 9 Se at 3.26–3.93 Å
K ×1 at 0.6928 0.2278 0.8022; neighbours 9 Se at 3.27–4.15 Å
Se ×1 at 0.2301 0.2708 0.9024; neighbours 1 Se at 2.35 Å, 4 K at 3.26–3.32 Å
Se ×1 at 0.6647 0.7240 0.7613; neighbours 1 Se at 2.34 Å, 4 K at 3.26–3.37 Å
Se ×1 at 0.3277 0.3403 0.2811; neighbours 2 Se at 2.34 Å, 3 K at 3.49–4.11 Å
Se ×1 at 0.7458 0.6653 0.1323; neighbours 2 Se at 2.34 Å, 3 K at 3.38–3.93 Å
Se ×1 at 0.1030 0.8270 0.3456; neighbours 2 Se at 2.34–2.39 Å, 2 K at 3.36–3.39 Å
Se ×1 at 0.0306 0.1787 0.3567; neighbours 2 Se at 2.34–2.39 Å, 2 K at 3.51–4.15 Å
Volume 128.0 Å³ per formula unit, formation energy -2.30 eV per formula unit

### Na10In4Ti4Si7S5O48
Space group P1 (No. 1), 234 atoms in the conventional cell
Cell: a = 8.878 Å, b = 15.258 Å, c = 21.986 Å, α = 88.31 °, β = 89.80 °, γ = 89.94 °
Na: neighbours 5 to 8 O at 2.21–3.03 Å
Ti: neighbours 6 O at 1.79–2.51 Å
In: neighbours 6 O at 1.99–2.44 Å
Si: neighbours 4 O at 1.57–1.69 Å
S: neighbours 4 O at 1.44–1.50 Å
O: neighbours 0 to 1 S at 1.44–1.50 Å, 0 to 1 In at 1.99–2.44 Å, 0 to 4 Na at 2.21–3.03 Å, 0 to 1 Si at 1.57–1.69 Å, 0 to 1 Ti at 1.79–2.51 Å
Volume 992.3 Å³ per formula unit, formation energy -189.23 eV per formula unit

### Ba3SrMgNb2O9
Space group C2/m (No. 12), 32 atoms in the conventional cell
Cell: a = 10.181 Å, b = 6.173 Å, c = 7.939 Å, β = 95.59 °
Ba ×2 at 0.5000 0.5000 0.5000; neighbours 12 O at 2.90–3.13 Å
Ba ×4 at 0.3034 0.0000 0.2540; neighbours 9 O at 2.59–3.13 Å
Sr ×2 at 0.0000 0.0000 0.0000; neighbours 6 O at 2.34–2.69 Å
Mg ×2 at 0.5000 0.0000 0.0000; neighbours 4 O at 2.01 Å
Nb ×4 at 0.3392 0.0000 0.6633; neighbours 6 O at 1.88–2.18 Å
O ×4 at 0.1937 0.0000 0.7931; neighbours 1 Nb at 1.88 Å, 1 Sr at 2.69 Å, 3 Ba at 2.90–3.11 Å
O ×8 at 0.4494 0.7875 0.8125; neighbours 1 Mg at 2.01 Å, 1 Nb at 2.03 Å, 1 Sr at 2.34 Å, 3 Ba at 2.93–3.13 Å
O ×4 at 0.2500 0.2500 0.5000; neighbours 2 Nb at 2.16 Å, 4 Ba at 2.59–2.98 Å
O ×2 at 0.5000 0.0000 0.5000; neighbours 2 Nb at 2.18 Å, 4 Ba at 2.66–3.09 Å
Volume 248.3 Å³ per formula unit, formation energy -45.22 eV per formula unit

### SnCl2O2
Space group P2_1/c (No. 14), 20 atoms in the conventional cell
Cell: a = 9.131 Å, b = 6.773 Å, c = 9.423 Å, β = 117.82 °
Sn ×4 at 0.4051 0.7627 0.3601; neighbours 4 Cl at 2.46–3.26 Å
Cl ×4 at 0.2981 0.9829 0.1259; neighbours 2 Sn at 2.46–3.26 Å
Cl ×4 at 0.3241 0.0327 0.5177; neighbours 2 Sn at 2.59–2.67 Å
O ×4 at 0.0810 0.3669 0.1891; neighbours 1 O at 1.21 Å
O ×4 at 0.9979 0.7129 0.7535; neighbours 1 O at 1.21 Å
Volume 128.8 Å³ per formula unit, formation energy -3.28 eV per formula unit

### Ho2OsC2
Space group Pnma (No. 62), 20 atoms in the conventional cell
Cell: a = 6.406 Å, b = 5.041 Å, c = 9.673 Å
Ho ×4 at 0.1810 0.2500 0.5542; neighbours 5 C at 2.45–2.53 Å, 5 Os at 3.04–3.54 Å, 8 Ho at 3.40–3.61 Å
Ho ×4 at 0.0283 0.2500 0.2175; neighbours 4 C at 2.47–2.55 Å, 5 Os at 3.09–3.61 Å, 8 Ho at 3.26–3.61 Å
Os ×4 at 0.2203 0.2500 0.8669; neighbours 3 C at 1.94–1.99 Å, 10 Ho at 3.04–3.61 Å
C ×4 at 0.9558 0.2500 0.7587; neighbours 2 Os at 1.94–1.99 Å, 4 Ho at 2.45–2.53 Å
C ×4 at 0.3270 0.2500 0.0554; neighbours 1 Os at 1.95 Å, 5 Ho at 2.47–2.55 Å
Volume 78.1 Å³ per formula unit, formation energy -2.29 eV per formula unit